# Isostructural MC5ClO5, M = Mn, Tc and Re, Pnma (No. 62) (computed, machine-learned potential, ±3 kJ/mol per atom)

compound: MnC5ClO5, TcC5ClO5, ReC5ClO5
a (Å): 11.258, 11.392, 11.376
b (Å): 11.188, 11.395, 11.369
c (Å): 5.807, 5.905, 5.903
volume per formula unit (Å³): 182.8, 191.6, 190.8
formation energy (kJ/mol): -1017, -1026, -1000